Relaxed crystal structure (computed, ±3 kJ/mol per atom)

### MgNi2Fe3SbP6O24
Space group R3 (No. 146), 111 atoms in the conventional cell
Cell: a = 8.564 Å, c = 21.261 Å
Mg ×3 at 0.6667 0.3333 0.5897; neighbours 6 O at 2.01–2.07 Å
Fe ×3 at 0.3333 0.6667 0.5168; neighbours 6 O at 1.92–2.08 Å
Fe ×3 at 0.0000 0.0000 0.6470; neighbours 6 O at 1.92–2.06 Å
Fe ×3 at 0.0000 0.0000 0.3746; neighbours 6 O at 2.03–2.18 Å
Ni ×3 at 0.3333 0.6667 0.6519; neighbours 6 O at 2.03–2.28 Å
Ni ×3 at 0.0000 0.0000 0.5078; neighbours 6 O at 2.10–2.19 Å
Sb ×3 at 0.6667 0.3333 0.4591; neighbours 6 O at 2.01–2.19 Å
P ×9 at 0.3623 0.3322 0.5851; neighbours 4 O at 1.53–1.56 Å
P ×9 at 0.3289 0.9518 0.4167; neighbours 4 O at 1.50–1.61 Å
O ×9 at 0.5441 0.7011 0.3580; neighbours 1 P at 1.50 Å, 1 Fe at 1.92 Å
O ×9 at 0.3411 0.4996 0.5860; neighbours 1 P at 1.53 Å, 1 Ni at 2.03 Å, 1 Fe at 2.08 Å
O ×9 at 0.4743 0.3251 0.5286; neighbours 1 P at 1.56 Å, 1 Mg at 2.07 Å, 1 Sb at 2.19 Å
O ×9 at 0.1758 0.1650 0.5788; neighbours 1 P at 1.53 Å, 1 Fe at 2.06 Å, 1 Ni at 2.10 Å
O ×9 at 0.3847 0.8820 0.4724; neighbours 1 P at 1.51 Å, 1 Fe at 1.92 Å
O ×9 at 0.4951 0.1468 0.3979; neighbours 1 P at 1.61 Å, 1 Sb at 2.01 Å, 1 Ni at 2.28 Å
O ×9 at 0.1711 0.9779 0.4355; neighbours 1 P at 1.53 Å, 1 Fe at 2.03 Å, 1 Ni at 2.19 Å
O ×9 at 0.8655 0.5249 0.6419; neighbours 1 P at 1.53 Å, 1 Mg at 2.01 Å, 1 Fe at 2.18 Å
Volume 450.2 Å³ per formula unit, formation energy -7502 kJ/mol
Same arrangement of atoms: MgCo2Fe3SbP6O24